Relaxed crystal structure (computed, ±0.03 eV per atom)

MgScMo3O8
Space group Cm (No. 8), 26 atoms in the conventional cell
Cell: a = 9.978 Å, b = 5.788 Å, c = 5.376 Å, β = 107.61 °
Mg ×2 at 0.4168 0.0000 0.7810; neighbours 6 O at 2.06–2.13 Å
Sc ×2 at 0.7319 0.0000 0.6545; neighbours 4 O at 1.96 Å
Mo ×2 at 0.1420 0.0000 0.2496; neighbours 6 O at 1.98–2.18 Å, 2 Mo at 2.49 Å
Mo ×4 at 0.4307 0.2829 0.2750; neighbours 6 O at 1.96–2.13 Å, 2 Mo at 2.49–2.51 Å
O ×2 at 0.5262 0.0000 0.5047; neighbours 1 Sc at 1.96 Å, 1 Mg at 2.09 Å, 2 Mo at 2.10 Å
O ×2 at 0.3101 0.0000 0.0686; neighbours 1 Mg at 2.13 Å, 3 Mo at 2.13–2.18 Å
O ×4 at 0.5328 0.2561 0.0161; neighbours 2 Mo at 1.96–1.98 Å, 1 Mg at 2.06 Å
O ×4 at 0.2927 0.2275 0.4961; neighbours 1 Sc at 1.97 Å, 2 Mo at 2.10–2.13 Å, 1 Mg at 2.11 Å
O ×2 at 0.0535 0.0000 0.5435; neighbours 3 Mo at 2.02 Å
O ×2 at 0.7963 0.0000 0.0379; neighbours 1 Sc at 1.96 Å, 2 Mo at 1.99 Å
Volume 148.0 Å³ per formula unit, formation energy -32.05 eV per formula unit

---

Relaxed crystal structure (±0.03 eV/atom)

### Sr2MgMoO4
Space group P4/mmm (No. 123), 8 atoms in the conventional cell
Cell: a = 3.919 Å, c = 8.178 Å
Sr ×2 at 0.0000 0.0000 0.7768; neighbours 8 O at 2.68–2.79 Å
Mg ×1 at 0.5000 0.5000 0.5000; neighbours 2 O at 1.97 Å
Mo ×1 at 0.5000 0.5000 0.0000; neighbours 6 O at 1.96–2.12 Å
O ×2 at 0.5000 0.0000 0.0000; neighbours 2 Mo at 1.96 Å, 4 Sr at 2.68 Å
O ×2 at 0.5000 0.5000 0.7407; neighbours 1 Mg at 1.97 Å, 1 Mo at 2.12 Å, 4 Sr at 2.79 Å
Volume 125.6 Å³ per formula unit, formation energy −2.335 eV/atom
Same arrangement of atoms: Ba2CuInO4